# Relaxed crystal structures (calculated, ±0.05 eV/atom)

Li5Mg
Space group R32 (No. 155), 18 atoms in the conventional cell
Cell: a = 5.309 Å, c = 15.076 Å
Li ×9 at 0.0006 0.3333 0.3333; neighbours 10 Li at 3.06 Å, 2 Mg at 3.07 Å
Li ×6 at 0.6667 0.3333 0.1666; neighbours 3 Mg at 3.07 Å, 9 Li at 3.07 Å
Mg ×3 at 0.3333 0.6667 0.1667; neighbours 12 Li at 3.07 Å
Volume 122.7 Å³ per formula unit, formation energy -0.017 eV/atom
Same arrangement of atoms: Sr5Mg, MgAu5, MgTb5, MgTm5

KAsOF4
Space group P2_1/c (No. 14), 28 atoms in the conventional cell
Cell: a = 5.117 Å, b = 5.689 Å, c = 14.162 Å, β = 109.73 °
K ×4 at 0.3457 0.1314 0.3501; neighbours 10 F at 2.67–3.37 Å, 1 O at 2.80 Å
As ×4 at 0.9795 0.6210 0.4177; neighbours 4 F at 1.74–1.76 Å, 2 O at 1.78 Å, 1 As at 2.65 Å
O ×4 at 0.1853 0.1127 0.9900; neighbours 2 As at 1.78 Å, 1 K at 2.80 Å
F ×4 at 0.2173 0.6611 0.9791; neighbours 1 As at 1.75 Å, 2 K at 2.69–2.71 Å
F ×4 at 0.7409 0.4245 0.3370; neighbours 1 As at 1.76 Å, 2 K at 2.67–2.79 Å
F ×4 at 0.1518 0.6103 0.3303; neighbours 1 As at 1.75 Å, 3 K at 2.88–3.11 Å
F ×4 at 0.7693 0.8447 0.3491; neighbours 1 As at 1.74 Å, 3 K at 2.72–3.37 Å
Volume 97.0 Å³ per formula unit, formation energy -2.461 eV/atom

Na2LiAlH2P2O9
Space group Pcca (No. 54), 136 atoms in the conventional cell
Cell: a = 13.962 Å, b = 6.915 Å, c = 14.165 Å
Na ×4 at 0.0000 0.4509 0.7500; neighbours 8 O at 2.37–2.84 Å
Na ×4 at 0.5000 0.0000 0.5000; neighbours 8 O at 2.21–2.76 Å
Na ×4 at 0.2500 0.5000 0.2500; neighbours 8 O at 2.29–2.59 Å
Na ×4 at 0.2500 0.0000 0.9823; neighbours 8 O at 2.30–2.78 Å
Li ×8 at 0.1291 0.7608 0.6248; neighbours 5 O at 1.85–2.33 Å
Al ×4 at 0.0000 0.5000 0.5000; neighbours 6 O at 1.87–1.91 Å
Al ×4 at 0.2500 0.5000 0.9972; neighbours 6 O at 1.87–1.92 Å
P ×8 at 0.8697 0.7777 0.3687; neighbours 4 O at 1.51–1.55 Å
P ×8 at 0.3794 0.7578 0.3555; neighbours 4 O at 1.50–1.58 Å
H ×8 at 0.1266 0.0721 0.8076; neighbours 1 O at 1.03 Å
H ×8 at 0.1239 0.7004 0.4399; neighbours 1 O at 0.96 Å
O ×8 at 0.4693 0.6937 0.4091; neighbours 1 P at 1.53 Å, 1 Al at 1.91 Å, 1 Li at 2.33 Å, 2 Na at 2.52–2.84 Å
O ×8 at 0.4587 0.3363 0.0967; neighbours 1 P at 1.55 Å, 1 Al at 1.87 Å, 2 Na at 2.38–2.76 Å
O ×8 at 0.6283 0.9808 0.9088; neighbours 1 P at 1.51 Å, 1 Li at 1.85 Å, 2 Na at 2.21–2.30 Å
O ×8 at 0.1245 0.3869 0.9930; neighbours 1 H at 0.96 Å, 2 Al at 1.91 Å, 1 Li at 2.13 Å
O ×8 at 0.2786 0.6743 0.5942; neighbours 1 P at 1.55 Å, 1 Al at 1.87 Å, 1 Li at 2.21 Å, 2 Na at 2.55–2.78 Å
O ×8 at 0.8768 0.0152 0.1333; neighbours 1 H at 1.03 Å, 1 P at 1.58 Å, 2 Na at 2.41–2.56 Å
O ×8 at 0.2115 0.6837 0.9046; neighbours 1 P at 1.54 Å, 1 Al at 1.90 Å, 2 Na at 2.51–2.59 Å
O ×8 at 0.6317 0.7686 0.7615; neighbours 1 P at 1.52 Å, 2 Na at 2.39–2.49 Å
O ×8 at 0.1180 0.3025 0.2539; neighbours 1 P at 1.50 Å, 1 Li at 1.89 Å, 2 Na at 2.29–2.37 Å
Volume 170.9 Å³ per formula unit, formation energy -2.507 eV/atom

Mg3Cu4Al2
Space group C2/m (No. 12), 36 atoms in the conventional cell
Cell: a = 8.762 Å, b = 5.085 Å, c = 12.209 Å, β = 90.70 °
Mg ×4 at 0.8338 0.0000 0.0396; neighbours 9 Cu at 2.87–2.97 Å, 4 Mg at 2.96–3.09 Å, 3 Al at 2.96 Å
Mg ×4 at 0.1638 0.0000 0.7183; neighbours 8 Cu at 2.90–3.06 Å, 4 Mg at 2.96–3.13 Å, 4 Al at 2.96–3.03 Å
Mg ×4 at 0.5057 0.0000 0.3696; neighbours 7 Cu at 2.90–3.04 Å, 5 Al at 2.92–3.00 Å, 4 Mg at 3.10–3.19 Å
Al ×4 at 0.8233 0.0000 0.6723; neighbours 5 Cu at 2.46–2.53 Å, 1 Al at 2.63 Å, 6 Mg at 2.92–3.03 Å
Al ×2 at 0.5000 0.0000 0.0000; neighbours 6 Cu at 2.47 Å, 6 Mg at 2.96 Å
Al ×2 at 0.0000 0.0000 0.5000; neighbours 4 Cu at 2.53 Å, 2 Al at 2.63 Å, 6 Mg at 3.00 Å
Cu ×4 at 0.3356 0.0000 0.1633; neighbours 2 Al at 2.46–2.47 Å, 4 Cu at 2.53 Å, 6 Mg at 2.87–2.96 Å
Cu ×4 at 0.2500 0.2500 0.5000; neighbours 4 Al at 2.53 Å, 2 Cu at 2.54 Å, 6 Mg at 2.94–3.06 Å
Cu ×8 at 0.5848 0.2503 0.1649; neighbours 2 Al at 2.48 Å, 4 Cu at 2.53–2.55 Å, 6 Mg at 2.90–2.97 Å
Volume 136.0 Å³ per formula unit, formation energy -0.211 eV/atom

Mg14CeC
Space group P1 (No. 1), 16 atoms in the conventional cell
Cell: a = 6.324 Å, b = 6.333 Å, c = 9.346 Å, α = 91.02 °, β = 90.71 °, γ = 103.78 °
Ce ×1 at 0.5478 0.6668 0.3905; neighbours 1 C at 2.37 Å, 15 Mg at 3.24–4.20 Å
Mg ×1 at 0.5322 0.7999 0.0210; neighbours 9 Mg at 2.96–3.40 Å, 1 Ce at 3.57 Å
Mg ×1 at 0.6478 0.3516 0.0079; neighbours 11 Mg at 3.10–3.45 Å, 1 Ce at 4.19 Å
Mg ×1 at 0.0932 0.3306 0.5067; neighbours 1 C at 2.25 Å, 10 Mg at 2.95–3.51 Å, 1 Ce at 3.35 Å
Mg ×1 at 0.1470 0.3578 0.9954; neighbours 11 Mg at 3.03–3.38 Å
Mg ×1 at 0.0738 0.8510 0.5074; neighbours 1 C at 2.24 Å, 9 Mg at 2.91–3.48 Å, 2 Ce at 3.41–3.64 Å
Mg ×1 at 0.0465 0.8226 0.9683; neighbours 12 Mg at 3.03–3.45 Å
Mg ×1 at 0.8552 0.0749 0.2197; neighbours 11 Mg at 2.96–3.48 Å, 1 Ce at 3.29 Å
Mg ×1 at 0.8024 0.0384 0.7569; neighbours 12 Mg at 3.03–3.38 Å, 1 Ce at 4.20 Å
Mg ×1 at 0.9874 0.5803 0.2481; neighbours 1 C at 2.25 Å, 8 Mg at 2.91–3.44 Å, 2 Ce at 3.25–3.68 Å
Mg ×1 at 0.7948 0.5355 0.7063; neighbours 1 C at 2.26 Å, 10 Mg at 2.97–3.39 Å, 1 Ce at 3.53 Å
Mg ×1 at 0.3277 0.0843 0.2316; neighbours 10 Mg at 2.93–3.51 Å, 2 Ce at 3.60–3.88 Å
Mg ×1 at 0.3452 0.6456 0.7349; neighbours 10 Mg at 2.96–3.39 Å, 1 Ce at 3.47 Å
Mg ×1 at 0.6143 0.1967 0.4840; neighbours 1 C at 2.25 Å, 6 Mg at 2.93–3.10 Å, 2 Ce at 3.24–3.38 Å
Mg ×1 at 0.3404 0.1380 0.7536; neighbours 11 Mg at 3.05–3.38 Å
C ×1 at 0.8445 0.5262 0.4679; neighbours 5 Mg at 2.24–2.26 Å, 1 Ce at 2.37 Å
Volume 363.4 Å³ per formula unit, formation energy 0.066 eV/atom

K4Sb2O3
Space group P6_3mc (No. 186), 18 atoms in the conventional cell
Cell: a = 6.219 Å, c = 14.252 Å
K ×2 at 0.0000 0.0000 0.7650; neighbours 3 O at 2.61 Å, 3 Sb at 4.01 Å
K ×2 at 0.6667 0.3333 0.8950; neighbours 6 O at 3.11 Å, 1 Sb at 3.48 Å
K ×2 at 0.6667 0.3333 0.5550; neighbours 3 O at 2.89 Å, 4 Sb at 3.22–3.79 Å
K ×2 at 0.0000 0.0000 0.0050; neighbours 3 O at 2.52 Å, 3 Sb at 4.07 Å
Sb ×2 at 0.6667 0.3333 0.1392; neighbours 1 Sb at 2.71 Å, 10 K at 3.48–4.07 Å
Sb ×2 at 0.3333 0.6667 0.8293; neighbours 3 O at 1.89 Å, 1 Sb at 2.71 Å, 1 K at 3.22 Å
O ×6 at 0.6453 0.8227 0.8899; neighbours 1 Sb at 1.89 Å, 5 K at 2.52–3.11 Å
Volume 238.7 Å³ per formula unit, formation energy -1.372 eV/atom

# Relaxed crystal structures (±1.2 kcal/mol per atom)

HgN2Cl4O
Space group P2_1 (No. 4), 32 atoms in the conventional cell
Cell: a = 7.304 Å, b = 13.314 Å, c = 8.471 Å, β = 95.62 °
Hg ×2 at 0.2080 0.5245 0.2959
Hg ×2 at 0.2660 0.4812 0.7008
N ×2 at 0.8719 0.6503 0.4781; neighbours 1 Cl at 1.60 Å
N ×2 at 0.6002 0.3642 0.5026; neighbours 1 Cl at 1.61 Å
N ×2 at 0.8935 0.8142 0.9692; neighbours 2 Cl at 1.69 Å
N ×2 at 0.6599 0.1937 0.0094; neighbours 2 Cl at 1.69 Å
Cl ×2 at 0.8980 0.7287 0.1179; neighbours 1 N at 1.70 Å
Cl ×2 at 0.5649 0.2332 0.1728; neighbours 1 N at 1.69 Å
Cl ×2 at 0.5977 0.2716 0.8544; neighbours 1 N at 1.70 Å
Cl ×2 at 0.9234 0.7569 0.7958; neighbours 1 N at 1.69 Å
Cl ×2 at 0.8191 0.3763 0.5034; neighbours 1 N at 1.61 Å
Cl ×2 at 0.6528 0.6378 0.4701; neighbours 1 N at 1.60 Å
Cl ×2 at 0.1185 0.9840 0.0982; neighbours 2 O at 1.51–1.95 Å
Cl ×2 at 0.4087 0.9985 0.8972; neighbours 1 O at 1.63 Å
O ×2 at 0.7979 0.4507 0.1076; neighbours 2 Cl at 1.63–1.95 Å
O ×2 at 0.7174 0.5342 0.8114; neighbours 1 Cl at 1.51 Å
Volume 204.9 Å³ per formula unit, formation energy 154 kcal/mol

---

Ti2AsP
Space group P6_3/mmc (No. 194), 8 atoms in the conventional cell
Cell: a = 3.568 Å, c = 11.877 Å
Ti ×4 at 0.6667 0.3333 0.8766; neighbours 3 As at 2.53 Å, 3 P at 2.55 Å, 10 Ti at 3.01–3.58 Å
As ×2 at 0.0000 0.0000 0.0000; neighbours 6 Ti at 2.53 Å
P ×2 at 0.6667 0.3333 0.2500; neighbours 6 Ti at 2.55 Å
Volume 65.5 Å³ per formula unit, formation energy -100 kcal/mol

---

DyIr2Si2
Space group I4/mmm (No. 139), 10 atoms in the conventional cell
Cell: a = 4.045 Å, c = 9.865 Å
Dy ×2 at 0.0000 0.0000 0.0000; neighbours 10 Si at 3.10–3.73 Å, 8 Ir at 3.19 Å, 4 Dy at 4.05 Å
Si ×4 at 0.5000 0.5000 0.1216; neighbours 4 Ir at 2.39 Å, 1 Si at 2.40 Å, 5 Dy at 3.10–3.73 Å
Ir ×4 at 0.0000 0.5000 0.2500; neighbours 4 Si at 2.39 Å, 4 Ir at 2.86 Å, 4 Dy at 3.19 Å
Volume 80.7 Å³ per formula unit, formation energy -125 kcal/mol

---

Mn3V3Te2O16
Space group P1 (No. 1), 24 atoms in the conventional cell
Cell: a = 5.769 Å, b = 5.816 Å, c = 10.576 Å, α = 90.99 °, β = 90.10 °, γ = 117.41 °
Mn ×1 at 0.3433 0.1895 0.1963; neighbours 6 O at 1.92–2.30 Å, 1 V at 2.78 Å
Mn ×1 at 0.1548 0.3233 0.7173; neighbours 6 O at 1.88–2.38 Å
Mn ×1 at 0.1624 0.8201 0.7137; neighbours 6 O at 1.88–2.25 Å, 1 V at 2.82 Å
V ×1 at 0.7925 0.1257 0.1960; neighbours 6 O at 1.63–2.37 Å, 1 Mn at 2.78 Å
V ×1 at 0.8549 0.6573 0.2357; neighbours 6 O at 1.65–2.36 Å
V ×1 at 0.6454 0.8136 0.7456; neighbours 6 O at 1.64–2.27 Å, 1 Mn at 2.82 Å
Te ×1 at 0.6578 0.3309 0.5279; neighbours 3 O at 1.86–1.91 Å
Te ×1 at 0.2648 0.6237 0.9951; neighbours 3 O at 1.88–1.93 Å
O ×1 at 0.8070 0.1533 0.6130; neighbours 1 Te at 1.86 Å, 1 Mn at 2.09 Å, 1 V at 2.27 Å
O ×1 at 0.9933 0.5149 0.3180; neighbours 2 V at 1.65–2.37 Å
O ×1 at 0.6787 0.3495 0.1171; neighbours 2 V at 1.91–2.01 Å, 1 Mn at 1.92 Å
O ×1 at 0.0178 0.0204 0.2851; neighbours 2 V at 1.92 Å, 1 Mn at 1.93 Å
O ×1 at 0.9993 0.9990 0.7958; neighbours 2 Mn at 1.88 Å, 1 V at 1.89 Å
O ×1 at 0.8305 0.6550 0.6175; neighbours 1 Te at 1.91 Å, 1 Mn at 1.97 Å, 1 V at 2.17 Å
O ×1 at 0.5242 0.0393 0.2923; neighbours 1 V at 1.73 Å, 1 Mn at 1.94 Å
O ×1 at 0.5645 0.5545 0.3044; neighbours 1 V at 1.67 Å, 1 Mn at 2.20 Å
O ×1 at 0.7005 0.8761 0.1002; neighbours 2 V at 1.63–2.36 Å
O ×1 at 0.3380 0.1772 0.6165; neighbours 1 Te at 1.90 Å, 2 Mn at 1.94–2.13 Å
O ×1 at 0.5572 0.5533 0.8299; neighbours 1 V at 1.64 Å, 1 Mn at 2.38 Å
O ×1 at 0.4847 0.9597 0.8229; neighbours 1 V at 1.72 Å, 1 Mn at 2.01 Å
O ×1 at 0.3329 0.6484 0.6359; neighbours 2 Mn at 1.88–1.91 Å, 1 V at 1.97 Å
O ×1 at 0.1415 0.3258 0.1011; neighbours 1 Te at 1.92 Å, 1 Mn at 1.97 Å, 1 V at 2.08 Å
O ×1 at 0.0361 0.4904 0.8489; neighbours 1 Te at 1.93 Å, 2 Mn at 1.98–2.25 Å
O ×1 at 0.1181 0.7989 0.0896; neighbours 1 Te at 1.88 Å, 1 V at 2.07 Å, 1 Mn at 2.30 Å
Volume 314.9 Å³ per formula unit, formation energy -1023 kcal/mol